Relaxed crystal structures (computed, ±0.05 eV/atom)

LiVF3
Space group Pnna (No. 52), 20 atoms in the conventional cell
Cell: a = 5.221 Å, b = 4.841 Å, c = 8.609 Å
Li ×4; neighbours 6 F at 1.87–2.23 Å
V ×4; neighbours 6 F at 2.07 Å
F ×8; neighbours 2 Li at 1.87–2.23 Å, 2 V at 2.07 Å
F ×4; neighbours 2 Li at 2.05 Å, 2 V at 2.08 Å
Volume 54.4 Å³ per formula unit, formation energy -3.019 eV/atom

LiMg6Sn
Space group Amm2 (No. 38), 16 atoms in the conventional cell
Cell: a = 5.089 Å, b = 6.268 Å, c = 11.028 Å
Li ×2; neighbours 10 Mg at 3.11–3.20 Å, 2 Sn at 3.13 Å
Mg ×4; neighbours 8 Mg at 3.10–3.16 Å, 2 Li at 3.15–3.20 Å, 2 Sn at 3.17 Å
Mg ×4; neighbours 8 Mg at 3.08–3.20 Å, 2 Li at 3.11 Å, 2 Sn at 3.14 Å
Mg ×2; neighbours 10 Mg at 3.12–3.20 Å, 2 Sn at 3.15 Å
Mg ×2; neighbours 10 Mg at 3.12–3.20 Å, 2 Li at 3.13 Å
Sn ×2; neighbours 2 Li at 3.13 Å, 10 Mg at 3.14–3.17 Å
Volume 175.9 Å³ per formula unit, formation energy -0.084 eV/atom

SmOs4Sb12
Space group Im-3 (No. 204), 34 atoms in the conventional cell
Cell: a = 9.282 Å
Sm ×2; neighbours 12 Sb at 3.48 Å, 8 Os at 4.02 Å
Sb ×24; neighbours 2 Os at 2.62 Å, 2 Sb at 2.89–2.96 Å, 1 Sm at 3.48 Å
Os ×8; neighbours 6 Sb at 2.62 Å, 2 Sm at 4.02 Å
Volume 399.9 Å³ per formula unit, formation energy -0.232 eV/atom

Na8CaHf3Si4P2O24
Space group P1 (No. 1), 126 atoms in the conventional cell
Cell: a = 9.127 Å, b = 9.140 Å, c = 22.130 Å, α = 89.69 °, β = 89.84 °, γ = 60.07 °
Na: neighbours 6 to 8 O at 2.27–3.03 Å
Ca: neighbours 6 O at 2.19–2.43 Å
Hf: neighbours 6 O at 1.96–2.25 Å
Si: neighbours 4 O at 1.59–1.67 Å
P: neighbours 4 O at 1.50–1.57 Å
O: neighbours 0 to 1 P at 1.50–1.57 Å, 0 to 1 Ca at 2.19–2.43 Å, 0 to 4 Na at 2.27–3.03 Å, 0 to 1 Hf at 1.96–2.25 Å, 0 to 1 Si at 1.59–1.67 Å
Volume 533.3 Å³ per formula unit, formation energy -3.011 eV/atom

MoW2Te2Se4
Space group P3m1 (No. 156), 9 atoms in the conventional cell
Cell: a = 3.352 Å, c = 29.765 Å
Te ×1; neighbours 3 W at 2.69 Å
Te ×1; neighbours 3 W at 2.69 Å
Mo ×1; neighbours 6 Se at 2.54 Å
W ×1; neighbours 6 Se at 2.54 Å
W ×1; neighbours 6 Te at 2.69 Å, 6 W at 3.35 Å
Se ×1; neighbours 3 Mo at 2.54 Å
Se ×1; neighbours 3 W at 2.54 Å
Se ×1; neighbours 3 Mo at 2.54 Å
Se ×1; neighbours 3 W at 2.54 Å
Volume 289.6 Å³ per formula unit, formation energy -0.455 eV/atom

NiYH3SO7
Space group Pnma (No. 62), 52 atoms in the conventional cell
Cell: a = 6.936 Å, b = 7.204 Å, c = 10.239 Å
Y ×4; neighbours 9 O at 2.27–2.70 Å
Ni ×4; neighbours 6 O at 2.00–2.07 Å
H ×4; neighbours 1 O at 0.97 Å
H ×8; neighbours 1 O at 0.97 Å
S ×4; neighbours 4 O at 1.46–1.49 Å
O ×4; neighbours 1 S at 1.49 Å, 2 Y at 2.46–2.59 Å
O ×4; neighbours 1 S at 1.46 Å
O ×8; neighbours 1 S at 1.47 Å, 1 Ni at 2.07 Å, 1 Y at 2.70 Å
O ×4; neighbours 1 H at 0.97 Å, 2 Ni at 2.00 Å, 1 Y at 2.27 Å
O ×8; neighbours 1 H at 0.97 Å, 1 Ni at 2.05 Å, 2 Y at 2.29–2.38 Å
Volume 127.9 Å³ per formula unit, formation energy -1.956 eV/atom

Pr3Sc
Space group I4/mmm (No. 139), 8 atoms in the conventional cell
Cell: a = 5.000 Å, c = 9.972 Å
Pr ×4; neighbours 14 Pr at 3.53–5.00 Å, 4 Sc at 3.53 Å
Pr ×2; neighbours 12 Pr at 3.53–5.00 Å, 4 Sc at 3.54 Å
Sc ×2; neighbours 12 Pr at 3.53 Å
Volume 124.7 Å³ per formula unit, formation energy 0.048 eV/atom

LiMn2P3O12
Space group P2_1/c (No. 14), 72 atoms in the conventional cell
Cell: a = 8.040 Å, b = 8.371 Å, c = 13.844 Å, β = 124.70 °
Li ×4; neighbours 5 O at 1.93–2.29 Å
Mn ×4; neighbours 6 O at 1.81–1.89 Å
Mn ×4; neighbours 6 O at 1.85–1.94 Å
P ×4; neighbours 4 O at 1.52–1.54 Å
P ×4; neighbours 4 O at 1.52–1.55 Å
P ×4; neighbours 4 O at 1.52–1.54 Å
O ×4; neighbours 1 P at 1.52 Å, 1 Mn at 1.82 Å
O ×4; neighbours 1 P at 1.54 Å, 1 Mn at 1.89 Å
O ×4; neighbours 1 P at 1.52 Å, 1 Mn at 1.94 Å
O ×4; neighbours 1 P at 1.54 Å, 1 Mn at 1.88 Å, 1 Li at 1.97 Å
O ×4; neighbours 1 P at 1.52 Å, 1 Mn at 1.85 Å
O ×4; neighbours 1 P at 1.55 Å, 1 Mn at 1.89 Å, 1 Li at 2.29 Å
O ×4; neighbours 1 P at 1.54 Å, 1 Mn at 1.89 Å, 1 Li at 1.97 Å
O ×4; neighbours 1 P at 1.52 Å, 1 Mn at 1.81 Å
O ×4; neighbours 1 P at 1.53 Å, 1 Mn at 1.86 Å
O ×4; neighbours 1 P at 1.54 Å, 1 Mn at 1.89 Å, 1 Li at 1.99 Å
O ×4; neighbours 1 P at 1.53 Å, 1 Mn at 1.88 Å, 1 Li at 1.93 Å
O ×4; neighbours 1 P at 1.52 Å, 1 Mn at 1.90 Å
Volume 191.5 Å³ per formula unit, formation energy -2.254 eV/atom